Crystal structures (calculated, ±0.05 eV/atom)

### Cu6GeSb
Space group P-6m2 (No. 187), 8 atoms in the conventional cell
Cell: a = 4.227 Å, c = 7.508 Å
Cu ×1 at 0.0000 0.0000 0.5000
Cu ×1 at 0.0000 0.0000 0.0000
Cu ×2 at 0.3333 0.6667 0.1773
Cu ×2 at 0.6667 0.3333 0.3414
Ge ×1 at 0.3333 0.6667 0.5000
Sb ×1 at 0.6667 0.3333 0.0000
Volume 116.2 Å³ per formula unit, formation energy 0.067 eV/atom

### ScCuGe
Space group P-62m (No. 189), 9 atoms in the conventional cell
Cell: a = 6.484 Å, c = 3.954 Å
Sc ×3 at 0.4294 0.4294 0.5000
Cu ×3 at 0.7573 0.7573 0.0000
Ge ×2 at 0.3333 0.6667 0.0000
Ge ×1 at 0.0000 0.0000 0.5000
Volume 48.0 Å³ per formula unit, formation energy -0.717 eV/atom

### ScCuGe
Space group P-62m (No. 189), 9 atoms in the conventional cell
Cell: a = 6.677 Å, c = 3.761 Å
Sc ×3 at 0.6032 0.0000 0.5000
Cu ×2 at 0.3333 0.6667 0.0000
Cu ×1 at 0.0000 0.0000 0.5000
Ge ×3 at 0.2695 0.0000 0.0000
Volume 48.4 Å³ per formula unit, formation energy -0.519 eV/atom